Polymorphs of BaPd (computed, machine-learned potential, ±1.3 kJ/mol)

1) P6_3/mmc, 60.7 Å³ per formula unit, energy above the lowest 1.4 kJ/mol; a = 5.031 Å, c = 5.542 Å
   Ba (0.667, 0.333, 0.250): 6 Pd at 3.22 Å, 12 Ba at 4.01–5.03 Å
   Pd (0.000, 0.000, 0.000): 2 Pd at 2.77 Å, 6 Ba at 3.22 Å
2) Cmcm, 59.3 Å³ per formula unit, energy above the lowest 0.0 kJ/mol; a = 4.356 Å, b = 11.688 Å, c = 4.657 Å
   Ba (0.000, 0.638, 0.250): 7 Pd at 3.28–3.38 Å, 10 Ba at 3.97–4.66 Å
   Pd (0.000, 0.926, 0.250): 2 Pd at 2.89 Å, 7 Ba at 3.28–3.38 Å


Polymorphs of BaPd2As2 (±3 kJ/mol)

1) I4/mmm, 102.5 Å³ per formula unit, energy above the lowest 16.4 kJ/mol
   Ba: 8 Pd at 3.41 Å, 10 As at 3.41–3.85 Å, 4 Ba at 4.46 Å
   As: 4 Pd at 2.56 Å, 1 As at 2.63 Å, 5 Ba at 3.41–3.85 Å
   Pd: 4 As at 2.56 Å, 4 Pd at 3.15 Å, 4 Ba at 3.41 Å

2) P4/mmm, 107.0 Å³ per formula unit, energy above the lowest 6.5 kJ/mol
   Ba: 8 As at 3.42 Å, 8 Pd at 3.58 Å, 4 Ba at 4.33 Å
   As: 4 Pd at 2.54 Å, 1 As at 2.68 Å, 4 Ba at 3.42 Å
   Pd: 4 As at 2.54 Å, 4 Pd at 3.06 Å, 4 Ba at 3.58 Å

3) I4/mmm, 102.5 Å³ per formula unit, energy above the lowest 0.0 kJ/mol
   Ba: 8 As at 3.37–3.42 Å, 9 Pd at 3.39–3.75 Å, 5 Ba at 4.47–5.11 Å
   As: 4 Pd at 2.52 Å, 4 Ba at 3.42 Å
   As: 5 Pd at 2.59–2.62 Å, 1 As at 2.76 Å, 4 Ba at 3.37 Å
   Pd: 4 As at 2.62 Å, 4 Pd at 3.16 Å, 4 Ba at 3.39 Å
   Pd: 5 As at 2.52–2.59 Å, 5 Ba at 3.46–3.75 Å